# Crystal structures (calculated, machine-learned potential, ±0.03 eV per atom)

### Na2ZrMo3O12
Space group C2/c (No. 15), 72 atoms in the conventional cell
Cell: a = 16.160 Å, b = 11.332 Å, c = 4.963 Å, β = 102.97 °
Na ×8 at 0.3412 0.3835 0.6005; neighbours 8 O at 2.35–2.79 Å
Zr ×4 at 0.0000 0.6234 0.7500; neighbours 8 O at 2.14–2.35 Å
Mo ×8 at 0.8349 0.3993 0.5958; neighbours 6 O at 1.70–2.49 Å
Mo ×4 at 0.0000 0.1509 0.7500; neighbours 6 O at 1.73–2.68 Å
O ×8 at 0.8999 0.3086 0.4305; neighbours 2 Mo at 1.79–2.68 Å, 1 Zr at 2.16 Å, 1 Na at 2.76 Å
O ×8 at 0.7785 0.3038 0.7486; neighbours 1 Mo at 1.70 Å, 2 Na at 2.40–2.79 Å
O ×8 at 0.9243 0.4652 0.8861; neighbours 2 Mo at 1.95–2.49 Å, 2 Zr at 2.18–2.35 Å
O ×8 at 0.4217 0.4386 0.0600; neighbours 1 Mo at 1.73 Å, 2 Na at 2.43 Å
O ×8 at 0.9487 0.7674 0.4852; neighbours 1 Mo at 1.83 Å, 1 Zr at 2.14 Å, 1 Na at 2.35 Å
O ×8 at 0.7666 0.4631 0.2994; neighbours 2 Mo at 1.78–2.27 Å, 2 Na at 2.50–2.59 Å
Volume 221.4 Å³ per formula unit, formation energy -42.64 eV per formula unit

### Na2ZrMo2O10
Space group P-1 (No. 2), 15 atoms in the conventional cell
Cell: a = 3.718 Å, b = 5.020 Å, c = 9.785 Å, α = 75.31 °, β = 80.64 °, γ = 85.22 °
Na ×2 at 0.1686 0.1698 0.6009; neighbours 8 O at 2.20–2.98 Å
Zr ×1 at 0.0000 0.0000 0.0000; neighbours 8 O at 2.08–2.28 Å
Mo ×2 at 0.6663 0.5866 0.8270; neighbours 7 O at 1.88–2.13 Å
O ×2 at 0.9853 0.2852 0.8047; neighbours 1 Mo at 1.88 Å, 1 Zr at 2.08 Å, 1 Na at 2.20 Å
O ×2 at 0.8891 0.2663 0.1522; neighbours 2 Mo at 1.93–2.13 Å, 1 Zr at 2.21 Å, 1 Na at 2.81 Å
O ×2 at 0.4634 0.2562 0.9931; neighbours 2 Mo at 2.08–2.10 Å, 2 Zr at 2.22–2.28 Å
O ×2 at 0.5649 0.6225 0.6296; neighbours 1 O at 1.49 Å, 1 Mo at 1.99 Å, 3 Na at 2.33–2.98 Å
O ×2 at 0.3233 0.1110 0.3545; neighbours 1 O at 1.49 Å, 1 Mo at 2.02 Å, 3 Na at 2.29–2.47 Å
Volume 174.1 Å³ per formula unit, formation energy -28.62 eV per formula unit

# Crystal structures (±1.2 kcal/mol per atom)

### ZrNb2Mo2
Space group Fmm2 (No. 42), 20 atoms in the conventional cell
Cell: a = 3.227 Å, b = 4.678 Å, c = 23.238 Å
Zr ×4 at 0.5000 0.0000 0.5060
Nb ×4 at 0.0000 0.0000 0.7935
Nb ×4 at 0.5000 0.0000 0.8946
Mo ×4 at 0.0000 0.0000 0.6081
Mo ×4 at 0.5000 0.0000 0.6980
Volume 87.7 Å³ per formula unit, formation energy 5 kcal/mol

### Tm2Zn17
Space group R-3m (No. 166), 57 atoms in the conventional cell
Cell: a = 8.889 Å, c = 13.047 Å
Tm ×6 at 0.6667 0.3333 0.9984
Zn ×18 at 0.5048 0.0097 0.8478
Zn ×6 at 0.6667 0.3333 0.4336
Zn ×9 at 0.5000 0.0000 0.5000
Zn ×18 at 0.7007 0.0000 0.0000
Volume 297.6 Å³ per formula unit, formation energy -100 kcal/mol
Same arrangement of atoms: Pr2Zn17, Ce2Zn17, La2Zn17, Ho2Zn17

### SmCrTeO6
Space group P-31c (No. 163), 18 atoms in the conventional cell
Cell: a = 5.119 Å, c = 9.945 Å
Sm ×2 at 0.0000 0.0000 0.5000
Cr ×2 at 0.3333 0.6667 0.2500
Te ×2 at 0.3333 0.6667 0.7500
O ×12 at 0.6392 0.6296 0.3574
Volume 112.9 Å³ per formula unit, formation energy -490 kcal/mol
Same arrangement of atoms: LiSrGaF6, TbCrTeO6, LiCaVF6, HoCrTeO6

### CePt4P2
Space group Pnma (No. 62), 28 atoms in the conventional cell
Cell: a = 7.308 Å, b = 4.157 Å, c = 15.354 Å
Ce ×4 at 0.8502 0.2500 0.1810
P ×4 at 0.3144 0.2500 0.6917
P ×4 at 0.7890 0.2500 0.5552
Pt ×4 at 0.9847 0.2500 0.6806
Pt ×4 at 0.3737 0.7500 0.0013
Pt ×4 at 0.7397 0.7500 0.8782
Pt ×4 at 0.5281 0.7500 0.4437
Volume 116.6 Å³ per formula unit, formation energy -147 kcal/mol

# Average voltages against Al, lowest structures at 0 K (±0.12 V)

- Zr2N: step Zr2N to AlZr2N, Al per unit of it 0 to 1, voltage against Al metal 0.25 V
- Zr3N: step Zr3N to AlZr3N, Al per unit of it 0 to 1, voltage against Al metal 0.47 V
- Ba5Ru2O11: step Ba5Ru2O11 to Ba5AlRu2O11, Al per unit of it 0 to 1, voltage against Al metal 2.63 V
- Bi3O5: step Bi3O5 to AlBi12O20, Al per unit of it 0 to 0.25, voltage against Al metal 2.87 V
- Li2Ni3O6: step Li2Ni3O6 to Li2Ni3AlO6, Al per unit of it 0 to 1, voltage against Al metal 2.83 V
- VO2: step VO2 to AlV2O4, Al per unit of it 0 to 0.5, voltage against Al metal 1.53 V